## Crystal structure (computed, machine-learned potential, ±0.03 eV per atom)

### CsCaO3
Space group Pm-3m (No. 221), 5 atoms in the conventional cell
Cell: a = 4.701 Å
Cs ×1; neighbours 12 O at 3.32 Å
Ca ×1; neighbours 6 O at 2.35 Å
O ×3; neighbours 2 Ca at 2.35 Å, 4 Cs at 3.32 Å
Volume 103.9 Å³ per formula unit, formation energy -6.23 eV per formula unit

* * *

## Crystal structures (±0.05 eV/atom)

DyMo2Co10
Space group Immm (No. 71), 26 atoms in the conventional cell
Cell: a = 4.667 Å, b = 8.403 Å, c = 8.432 Å
Dy ×2 at 0.0000 0.0000 0.0000; neighbours 18 Co at 2.94–3.20 Å, 2 Mo at 3.02 Å, 2 Dy at 4.67 Å
Co ×4 at 0.5000 0.0000 0.2116; neighbours 8 Co at 2.42–2.64 Å, 2 Mo at 2.70 Å, 2 Dy at 2.94 Å
Co ×4 at 0.0000 0.7211 0.5000; neighbours 8 Co at 2.42–2.63 Å, 2 Mo at 2.61 Å, 2 Dy at 2.98 Å
Co ×8 at 0.7500 0.7500 0.2500; neighbours 8 Co at 2.33–2.57 Å, 2 Mo at 2.58 Å, 2 Dy at 3.20 Å
Co ×4 at 0.0000 0.0000 0.6409; neighbours 9 Co at 2.38–2.64 Å, 4 Mo at 2.87 Å, 1 Dy at 3.03 Å
Mo ×4 at 0.5000 0.1408 0.5000; neighbours 1 Mo at 2.37 Å, 12 Co at 2.58–2.87 Å, 1 Dy at 3.02 Å
Volume 165.3 Å³ per formula unit, formation energy -0.028 eV/atom

---

Na4CeAs4O14
Space group P4/ncc (No. 130), 92 atoms in the conventional cell, origin choice 2
Cell: a = 10.743 Å, c = 10.160 Å
Na ×16 at 0.6031 0.1780 0.3940; neighbours 6 O at 2.29–3.01 Å
Ce ×4 at 0.2500 0.2500 0.9285; neighbours 8 O at 2.33–2.36 Å
As ×16 at 0.8524 0.5235 0.8243; neighbours 4 O at 1.65–1.78 Å
O ×16 at 0.3875 0.6945 0.8818; neighbours 1 As at 1.65 Å, 3 Na at 2.29–2.46 Å
O ×8 at 0.4996 0.5004 0.2500; neighbours 2 As at 1.78 Å, 2 Na at 2.64 Å
O ×16 at 0.0717 0.2385 0.2993; neighbours 1 As at 1.67 Å, 1 Na at 2.29 Å, 1 Ce at 2.33 Å
O ×16 at 0.8758 0.6161 0.4449; neighbours 1 As at 1.67 Å, 1 Ce at 2.36 Å, 1 Na at 3.01 Å
Volume 293.1 Å³ per formula unit, formation energy -2.054 eV/atom

---

RbHoO3
Space group Pm-3m (No. 221), 5 atoms in the conventional cell
Cell: a = 4.422 Å
Rb ×1 at 0.0000 0.0000 0.0000; neighbours 12 O at 3.13 Å
Ho ×1 at 0.5000 0.5000 0.5000; neighbours 6 O at 2.21 Å
O ×3 at 0.5000 0.5000 0.0000; neighbours 2 Ho at 2.21 Å, 4 Rb at 3.13 Å
Volume 86.4 Å³ per formula unit, formation energy -2.022 eV/atom
Same arrangement of atoms: CaTiO3, CsRbO3, InOsO3, BaNbO3

---

CaBiO3
Space group R3 (No. 146), 30 atoms in the conventional cell
Cell: a = 5.825 Å, c = 14.924 Å
Ca ×3 at 0.0000 0.0000 0.1344; neighbours 6 O at 2.39–2.45 Å
Ca ×3 at 0.6667 0.3333 0.1914; neighbours 6 O at 2.26–2.40 Å
Bi ×3 at 0.3333 0.6667 0.0156; neighbours 6 O at 2.09 Å
Bi ×3 at 0.3333 0.6667 0.3045; neighbours 6 O at 2.34–2.42 Å
O ×9 at 0.3920 0.0084 0.0821; neighbours 2 Bi at 2.09–2.42 Å, 2 Ca at 2.39 Å
O ×9 at 0.7376 0.0267 0.2582; neighbours 2 Bi at 2.10–2.34 Å, 2 Ca at 2.26–2.45 Å
Volume 73.1 Å³ per formula unit, formation energy -1.984 eV/atom
Same arrangement of atoms: CdBiO3

---

Y2Cr3O9
Space group P2_1/c (No. 14), 56 atoms in the conventional cell
Cell: a = 7.444 Å, b = 5.149 Å, c = 15.958 Å, β = 90.16 °
Y ×4 at 0.7473 0.9880 0.4847; neighbours 10 O at 2.26–2.95 Å
Y ×4 at 0.7429 0.9880 0.8129; neighbours 10 O at 2.22–3.14 Å
Cr ×2 at 0.0000 0.0000 0.0000; neighbours 6 O at 1.90–1.93 Å
Cr ×4 at 0.0032 0.0095 0.3360; neighbours 6 O at 1.79–2.02 Å
Cr ×4 at 0.4881 0.4973 0.8343; neighbours 6 O at 1.77–2.01 Å
Cr ×2 at 0.5000 0.5000 0.5000; neighbours 6 O at 1.87–1.96 Å
O ×4 at 0.0296 0.3155 0.9358; neighbours 2 Cr at 1.84–1.93 Å, 2 Y at 2.27–2.46 Å
O ×4 at 0.0355 0.2603 0.2599; neighbours 2 Cr at 1.79–2.02 Å, 2 Y at 2.39–2.67 Å
O ×4 at 0.0605 0.2922 0.5969; neighbours 2 Cr at 1.93 Å, 2 Y at 2.29–2.42 Å
O ×4 at 0.4379 0.2157 0.0968; neighbours 2 Cr at 1.92–1.96 Å, 2 Y at 2.24–2.36 Å
O ×4 at 0.4726 0.1942 0.4376; neighbours 2 Cr at 1.87–1.92 Å, 2 Y at 2.26–2.42 Å
O ×4 at 0.4708 0.2167 0.7645; neighbours 2 Cr at 1.83–1.96 Å, 2 Y at 2.45–2.47 Å
O ×4 at 0.2490 0.9249 0.9924; neighbours 2 Cr at 1.90 Å, 3 Y at 2.28–3.14 Å
O ×4 at 0.2561 0.9287 0.3325; neighbours 2 Cr at 1.77–1.93 Å, 2 Y at 2.36–2.95 Å
O ×4 at 0.2496 0.9072 0.6559; neighbours 2 Cr at 1.94–2.01 Å, 3 Y at 2.22–3.03 Å
Volume 152.9 Å³ per formula unit, formation energy -2.664 eV/atom

---

Lu8CoIn3
Space group P6_3mc (No. 186), 24 atoms in the conventional cell
Cell: a = 10.088 Å, c = 6.791 Å
Lu ×6 at 0.0642 0.5321 0.0231; neighbours 2 Co at 2.80–3.95 Å, 4 In at 3.19–3.69 Å, 10 Lu at 3.23–4.07 Å
Lu ×6 at 0.3560 0.1780 0.2310; neighbours 1 Co at 2.75 Å, 4 In at 3.00–3.65 Å, 11 Lu at 3.23–4.60 Å
Lu ×2 at 0.3333 0.6667 0.4068; neighbours 1 Co at 2.66 Å, 3 In at 3.13 Å, 9 Lu at 3.49–3.56 Å
Lu ×2 at 0.0000 0.0000 0.0080; neighbours 6 In at 3.28–3.35 Å, 8 Lu at 3.40–3.64 Å
In ×6 at 0.6742 0.8371 0.2674; neighbours 11 Lu at 3.00–3.69 Å
Co ×2 at 0.3333 0.6667 0.7986; neighbours 10 Lu at 2.66–3.95 Å
Volume 299.2 Å³ per formula unit, formation energy -0.417 eV/atom
Same arrangement of atoms: Er8CoGa3, Er8CoIn3, Tm8CoIn3, Y8CoIn3